Relaxed crystal structures (computed, ±0.05 eV/atom)

### ZnCo2O4
Space group P3m1 (No. 156), 42 atoms in the conventional cell
Cell: a = 5.703 Å, c = 14.030 Å
Zn ×1 at 0.0000 0.0000 0.9548; neighbours 4 O at 1.92–2.02 Å
Zn ×1 at 0.6667 0.3333 0.6233; neighbours 4 O at 1.94 Å
Zn ×1 at 0.6667 0.3333 0.9988; neighbours 6 O at 2.02–2.07 Å
Zn ×1 at 0.3333 0.6667 0.2917; neighbours 4 O at 1.94 Å
Zn ×1 at 0.0000 0.0000 0.7092; neighbours 4 O at 1.94–1.97 Å
Zn ×1 at 0.6667 0.3333 0.3764; neighbours 4 O at 1.94 Å
Co ×3 at 0.5000 0.0001 0.8305; neighbours 6 O at 1.89–1.94 Å
Co ×3 at 0.1667 0.3333 0.4999; neighbours 6 O at 1.90 Å
Co ×1 at 0.3333 0.6667 0.6652; neighbours 6 O at 1.89–1.91 Å
Co ×3 at 0.8343 0.6686 0.1692; neighbours 6 O at 1.90 Å
Co ×1 at 0.0000 0.0000 0.3349; neighbours 6 O at 1.90 Å
Co ×1 at 0.3333 0.6667 0.0426; neighbours 4 O at 1.89–1.95 Å
O ×3 at 0.3598 0.1799 0.9035; neighbours 2 Co at 1.89 Å, 2 Zn at 1.92–2.02 Å
O ×1 at 0.6667 0.3333 0.7614; neighbours 3 Co at 1.91 Å, 1 Zn at 1.94 Å
O ×3 at 0.1866 0.3731 0.7519; neighbours 3 Co at 1.89–1.91 Å, 1 Zn at 1.94 Å
O ×3 at 0.0379 0.5189 0.5773; neighbours 3 Co at 1.90 Å, 1 Zn at 1.94 Å
O ×1 at 0.3333 0.6667 0.9035; neighbours 4 Co at 1.94 Å
O ×1 at 0.3333 0.6667 0.4309; neighbours 3 Co at 1.91 Å, 1 Zn at 1.95 Å
O ×3 at 0.8524 0.7047 0.4220; neighbours 3 Co at 1.90 Å, 1 Zn at 1.94 Å
O ×3 at 0.7062 0.8531 0.2476; neighbours 3 Co at 1.90 Å, 1 Zn at 1.94 Å
O ×1 at 0.0000 0.0000 0.5688; neighbours 3 Co at 1.91 Å, 1 Zn at 1.97 Å
O ×1 at 0.0000 0.0000 0.0987; neighbours 3 Co at 1.91 Å, 1 Zn at 2.02 Å
O ×3 at 0.5090 0.0181 0.0960; neighbours 3 Co at 1.89–1.91 Å, 1 Zn at 2.07 Å
O ×1 at 0.6667 0.3333 0.2376; neighbours 3 Co at 1.91 Å, 1 Zn at 1.95 Å
Volume 65.9 Å³ per formula unit, formation energy -1.497 eV/atom
Same arrangement of atoms: MgCo2O4

---

### CoB10C13H23
Space group P-1 (No. 2), 94 atoms in the conventional cell
Cell: a = 7.962 Å, b = 8.986 Å, c = 11.852 Å, α = 98.53 °, β = 96.36 °, γ = 101.82 °
Co ×2 at 0.2723 0.1584 0.3199; neighbours 7 C at 2.02–2.22 Å, 2 B at 2.09–2.14 Å
B ×2 at 0.2799 0.0968 0.1351; neighbours 1 H at 1.19 Å, 2 C at 1.53–1.70 Å, 1 B at 1.80 Å
B ×2 at 0.5515 0.1619 0.3083; neighbours 1 H at 1.19 Å, 1 C at 1.54 Å, 3 B at 1.78–1.96 Å
B ×2 at 0.5395 0.1809 0.1452; neighbours 1 H at 1.19 Å, 1 C at 1.77 Å, 4 B at 1.80–1.96 Å
B ×2 at 0.4994 0.3419 0.3680; neighbours 1 H at 1.19 Å, 4 B at 1.75–1.81 Å, 1 Co at 2.14 Å
B ×2 at 0.6483 0.3400 0.2696; neighbours 1 H at 1.19 Å, 5 B at 1.74–1.89 Å
B ×2 at 0.3649 0.2624 0.0733; neighbours 1 H at 1.18 Å, 1 C at 1.68 Å, 4 B at 1.72–1.88 Å
B ×2 at 0.3104 0.3877 0.2938; neighbours 1 H at 1.19 Å, 1 C at 1.69 Å, 3 B at 1.77–1.81 Å, 1 Co at 2.09 Å
B ×2 at 0.5590 0.3832 0.1413; neighbours 1 H at 1.19 Å, 5 B at 1.73–1.80 Å
B ×2 at 0.3571 0.4334 0.1579; neighbours 1 H at 1.18 Å, 1 C at 1.67 Å, 4 B at 1.72–1.78 Å
B ×2 at 0.5234 0.4790 0.2770; neighbours 1 H at 1.19 Å, 5 B at 1.75–1.79 Å
H ×2 at 0.1770 0.0008 0.0682; neighbours 1 B at 1.19 Å
H ×2 at 0.6488 0.1080 0.3651; neighbours 1 B at 1.19 Å
H ×2 at 0.6216 0.1151 0.0856; neighbours 1 B at 1.19 Å
H ×2 at 0.5448 0.3822 0.4690; neighbours 1 B at 1.19 Å
H ×2 at 0.8007 0.3769 0.3000; neighbours 1 B at 1.19 Å
H ×2 at 0.3124 0.2379 0.9735; neighbours 1 B at 1.18 Å
H ×2 at 0.2203 0.4580 0.3423; neighbours 1 B at 1.19 Å
H ×2 at 0.4946 0.8596 0.1241; neighbours 1 C at 1.09 Å
H ×2 at 0.4807 0.8435 0.2694; neighbours 1 C at 1.09 Å
H ×2 at 0.2905 0.8061 0.1671; neighbours 1 C at 1.09 Å
H ×2 at 0.6541 0.4390 0.0809; neighbours 1 B at 1.19 Å
H ×2 at 0.2955 0.5267 0.1181; neighbours 1 B at 1.18 Å
H ×2 at 0.5843 0.6113 0.3151; neighbours 1 B at 1.19 Å
H ×2 at 0.9655 0.2480 0.3560; neighbours 1 C at 1.08 Å
H ×2 at 0.2421 0.3344 0.5229; neighbours 1 C at 1.08 Å
H ×2 at 0.3873 0.0919 0.5339; neighbours 1 C at 1.08 Å
H ×2 at 0.2700 0.7610 0.4237; neighbours 1 C at 1.08 Å
H ×2 at 0.0434 0.5838 0.2794; neighbours 1 C at 1.08 Å
H ×2 at 0.8136 0.6748 0.1722; neighbours 1 C at 1.08 Å
H ×2 at 0.7971 0.9494 0.2086; neighbours 1 C at 1.08 Å
H ×2 at 0.0237 0.2636 0.0272; neighbours 1 C at 1.09 Å
H ×2 at 0.9505 0.1479 0.1271; neighbours 1 C at 1.09 Å
H ×2 at 0.9849 0.3503 0.1626; neighbours 1 C at 1.09 Å
C ×2 at 0.4146 0.0487 0.2166; neighbours 1 C at 1.51 Å, 3 B at 1.53–1.77 Å, 1 Co at 2.04 Å
C ×2 at 0.2226 0.2682 0.1679; neighbours 1 C at 1.53 Å, 4 B at 1.67–1.70 Å, 1 Co at 2.22 Å
C ×2 at 0.4197 0.8796 0.1943; neighbours 3 H at 1.09 Å, 1 C at 1.51 Å
C ×2 at 0.0261 0.0135 0.3394; neighbours 3 C at 1.42–1.44 Å, 1 Co at 2.18 Å
C ×2 at 0.0478 0.1749 0.3838; neighbours 1 H at 1.08 Å, 2 C at 1.42 Å, 1 Co at 2.04 Å
C ×2 at 0.1933 0.2204 0.4725; neighbours 1 H at 1.08 Å, 2 C at 1.42 Å, 1 Co at 2.02 Å
C ×2 at 0.2719 0.0923 0.4772; neighbours 1 H at 1.08 Å, 2 C at 1.42–1.44 Å, 1 Co at 2.04 Å
C ×2 at 0.1633 0.9609 0.3994; neighbours 3 C at 1.42–1.44 Å, 1 Co at 2.20 Å
C ×2 at 0.1703 0.8033 0.3769; neighbours 1 H at 1.08 Å, 2 C at 1.37–1.42 Å
C ×2 at 0.0431 0.7052 0.2965; neighbours 1 H at 1.08 Å, 2 C at 1.37–1.42 Å
C ×2 at 0.9101 0.7579 0.2345; neighbours 1 H at 1.08 Å, 2 C at 1.37–1.42 Å
C ×2 at 0.9004 0.9098 0.2540; neighbours 1 H at 1.08 Å, 2 C at 1.37–1.42 Å
C ×2 at 0.0341 0.2565 0.1187; neighbours 3 H at 1.09 Å, 1 C at 1.53 Å
Volume 406.0 Å³ per formula unit, formation energy -0.060 eV/atom

---

Relaxed crystal structures (±0.05 eV per atom)

Ce2Nb2S7O30
Space group P-42_1m (No. 113), 82 atoms in the conventional cell
Cell: a = 12.582 Å, c = 7.015 Å
Ce ×4 at 0.2008 0.2992 0.0918
Nb ×4 at 0.3597 0.1403 0.4903
S ×2 at 0.5000 0.0000 0.8506
S ×4 at 0.3774 0.8774 0.3923
S ×8 at 0.1759 0.0657 0.8117
O ×4 at 0.2964 0.2036 0.2984
O ×4 at 0.5678 0.0678 0.9681
O ×4 at 0.4335 0.0665 0.7274
O ×4 at 0.3450 0.8450 0.5810
O ×4 at 0.3208 0.8208 0.2422
O ×8 at 0.3575 0.9925 0.3664
O ×8 at 0.2218 0.1295 0.9667
O ×8 at 0.2120 0.9548 0.8371
O ×8 at 0.0659 0.0807 0.7845
O ×8 at 0.2324 0.1040 0.6279
Volume 555.2 Å³ per formula unit, formation energy -83.43 eV per formula unit

SrV4O9
Space group P4/n (No. 85), 28 atoms in the conventional cell, origin choice 2
Cell: a = 8.356 Å, c = 5.203 Å
Sr ×2 at 0.7500 0.7500 0.8481
V ×8 at 0.0382 0.6578 0.3783
O ×2 at 0.2500 0.7500 0.5000
O ×8 at 0.0098 0.6723 0.0730
O ×8 at 0.3563 0.0424 0.4711
Volume 181.7 Å³ per formula unit, formation energy -37.92 eV per formula unit

La3Cl
Space group Pm-3m (No. 221), 4 atoms in the conventional cell
Cell: a = 4.925 Å
La ×3 at 0.5000 0.0000 0.0000
Cl ×1 at 0.5000 0.5000 0.5000
Volume 119.5 Å³ per formula unit, formation energy -0.92 eV per formula unit

CaIrO3
Space group C2/m (No. 12), 20 atoms in the conventional cell
Cell: a = 12.222 Å, b = 3.306 Å, c = 6.372 Å, β = 99.17 °
Ca ×4 at 0.2367 0.0000 0.2470
Ir ×2 at 0.0000 0.0000 0.5000
Ir ×2 at 0.0000 0.5000 0.0000
O ×4 at 0.0173 0.0000 0.1932
O ×4 at 0.1558 0.0000 0.5644
O ×4 at 0.1554 0.5000 0.0217
Volume 63.6 Å³ per formula unit, formation energy -8.70 eV per formula unit

BeBGe
Space group P-6m2 (No. 187), 3 atoms in the conventional cell
Cell: a = 3.527 Å, c = 3.642 Å
Be ×1 at 0.3333 0.6667 0.0000
Ge ×1 at 0.6667 0.3333 0.5000
B ×1 at 0.3333 0.6667 0.5000
Volume 39.2 Å³ per formula unit, formation energy 0.94 eV per formula unit

Na7Zr6F31
Space group R3 (No. 146), 132 atoms in the conventional cell
Cell: a = 13.690 Å, c = 9.380 Å
Na ×9 at 0.5847 0.0283 0.8376
Na ×9 at 0.3649 0.1073 0.8207
Na ×3 at 0.6667 0.3333 0.8301
Zr ×9 at 0.7202 0.1920 0.1500
Zr ×9 at 0.5340 0.1513 0.5104
F ×9 at 0.3864 0.8754 0.6645
F ×9 at 0.3905 0.9624 0.9060
F ×9 at 0.8408 0.0473 0.0019
F ×9 at 0.3534 0.1118 0.0870
F ×9 at 0.7645 0.0632 0.7539
F ×9 at 0.5803 0.0240 0.5719
F ×9 at 0.5793 0.2125 0.1175
F ×9 at 0.7205 0.2065 0.9348
F ×9 at 0.5364 0.1468 0.7290
F ×9 at 0.7047 0.2354 0.5788
F ×3 at 0.6667 0.3333 0.3971
Volume 507.5 Å³ per formula unit, formation energy -164.38 eV per formula unit